Relaxed crystal structure (computed, from a machine-learned potential, ±3 kJ/mol per atom)

### MgZnFe4O8
Space group Cm (No. 8), 28 atoms in the conventional cell
Cell: a = 14.833 Å, b = 2.926 Å, c = 9.700 Å, β = 129.24 °
Mg ×2 at 0.5107 0.0000 0.4949; neighbours 6 O at 2.01–2.09 Å
Zn ×2 at 0.7929 0.5000 0.7615; neighbours 5 O at 2.01–2.11 Å
Fe ×2 at 0.6276 0.0000 0.3839; neighbours 6 O at 1.88–2.35 Å
Fe ×2 at 0.6438 0.5000 0.8392; neighbours 5 O at 1.83–2.18 Å
Fe ×2 at 0.3406 0.5000 0.1575; neighbours 6 O at 1.95–2.15 Å
Fe ×2 at 0.3477 0.0000 0.5200; neighbours 6 O at 1.95–2.17 Å
O ×2 at 0.3861 0.5000 0.4161; neighbours 3 Fe at 2.05–2.15 Å, 2 Mg at 2.09 Å
O ×2 at 0.4592 0.0000 0.2439; neighbours 3 Fe at 1.95–2.02 Å, 1 Mg at 2.04 Å
O ×2 at 0.5353 0.0000 0.7233; neighbours 3 Fe at 1.93–2.17 Å, 1 Mg at 2.01 Å
O ×2 at 0.6227 0.5000 0.5479; neighbours 1 Zn at 2.01 Å, 2 Mg at 2.02 Å, 2 Fe at 2.20 Å
O ×2 at 0.1798 0.0000 0.3301; neighbours 3 Fe at 1.88–1.95 Å
O ×2 at 0.7702 0.0000 0.8888; neighbours 2 Zn at 2.07 Å, 3 Fe at 2.11–2.18 Å
O ×2 at 0.3241 0.5000 0.6396; neighbours 3 Fe at 2.03–2.35 Å, 2 Zn at 2.11 Å
O ×2 at 0.2311 0.0000 0.0812; neighbours 3 Fe at 1.83–1.95 Å
Volume 163.0 Å³ per formula unit, formation energy -2322 kJ/mol